## Crystal structure (computed, ±0.03 eV/atom)

### Li9Co5Mn2O16
Space group P1 (No. 1), 32 atoms in the conventional cell
Cell: a = 2.826 Å, b = 5.720 Å, c = 16.065 Å, α = 91.03 °, β = 90.12 °, γ = 90.84 °
Li ×1 at 0.9962 0.5007 0.0052
Li ×1 at 0.5060 0.7274 0.1431
Li ×1 at 0.9997 0.0129 0.2525
Li ×1 at 0.4911 0.2537 0.8714
Li ×1 at 0.0027 0.9941 0.7480
Li ×1 at 0.4989 0.7496 0.6199
Li ×1 at 0.9996 0.5020 0.4939
Li ×1 at 0.5043 0.2630 0.3638
Li ×1 at 0.0073 0.4865 0.2515
Mn ×1 at 0.9964 0.9993 0.0017
Mn ×1 at 0.4999 0.2510 0.6239
Co ×1 at 0.5006 0.2534 0.1282
Co ×1 at 0.5077 0.7493 0.3715
Co ×1 at 0.0168 0.9982 0.4985
Co ×1 at 0.9825 0.5042 0.7508
Co ×1 at 0.4918 0.7492 0.8751
O ×1 at 0.4916 0.7701 0.9953
O ×1 at 0.9948 0.0143 0.1168
O ×1 at 0.5026 0.2464 0.2413
O ×1 at 0.9868 0.5241 0.8704
O ×1 at 0.4778 0.2748 0.7478
O ×1 at 0.0441 0.0060 0.6207
O ×1 at 0.5095 0.7746 0.4933
O ×1 at 0.0009 0.5300 0.3755
O ×1 at 0.5014 0.2247 0.0004
O ×1 at 0.0058 0.4730 0.1243
O ×1 at 0.5042 0.7551 0.2616
O ×1 at 0.9972 0.9781 0.8801
O ×1 at 0.4905 0.7295 0.7578
O ×1 at 0.9563 0.4973 0.6312
O ×1 at 0.5212 0.2286 0.5030
O ×1 at 0.0140 0.9790 0.3816
Volume 259.6 Å³ per formula unit, formation energy -1.835 eV/atom

---

## Crystal structure (±0.05 eV per atom)

Ni2CuSb
Space group Fm-3m (No. 225), 16 atoms in the conventional cell
Cell: a = 5.933 Å
Cu ×4 at 0.0000 0.0000 0.0000; neighbours 8 Ni at 2.57 Å, 6 Sb at 2.97 Å
Ni ×8 at 0.7500 0.2500 0.2500; neighbours 4 Sb at 2.57 Å, 4 Cu at 2.57 Å, 6 Ni at 2.97 Å
Sb ×4 at 0.0000 0.5000 0.0000; neighbours 8 Ni at 2.57 Å, 6 Cu at 2.97 Å
Volume 52.2 Å³ per formula unit, formation energy -0.72 eV per formula unit